## Relaxed crystal structure (computed, ±0.03 eV per atom)

### Mn3AsO8
Space group Pnma (No. 62), 48 atoms in the conventional cell
Cell: a = 8.871 Å, b = 11.937 Å, c = 4.997 Å
Mn ×8 at 0.0046 0.6192 0.5364; neighbours 6 O at 1.74–2.09 Å, 1 Mn at 2.72 Å
Mn ×4 at 0.0000 0.5000 0.0000; neighbours 6 O at 1.86–2.16 Å, 2 Mn at 2.72 Å
As ×4 at 0.1781 0.2500 0.9623; neighbours 4 O at 1.67–1.72 Å
O ×8 at 0.1154 0.6070 0.8213; neighbours 2 Mn at 1.74–1.86 Å
O ×8 at 0.8805 0.6349 0.1963; neighbours 1 As at 1.67 Å, 2 Mn at 2.03–2.16 Å
O ×8 at 0.8960 0.4949 0.6562; neighbours 3 Mn at 1.87–1.95 Å
O ×4 at 0.1181 0.2500 0.2890; neighbours 1 As at 1.72 Å, 2 Mn at 2.09 Å
O ×4 at 0.1293 0.7500 0.4215; neighbours 1 As at 1.72 Å, 2 Mn at 2.00 Å
Volume 132.3 Å³ per formula unit, formation energy -19.88 eV per formula unit